# Numbers of O neighbours of Os, 148 sites with O alone (calculated, machine-learned potential)

neighbours	share
4	5%
5	10%
6	84%
other	1%